BaSrLaWO6 polymorphs (calculated, ±1.5 kcal/mol)

A) F-43m, 156.9 Å³ per formula unit, relative energy 13.2 kcal/mol; a = 8.562 Å
   Ba: 12 O at 3.03 Å
   Sr: 12 O at 3.03 Å
   La: 6 O at 2.33 Å
   W: 6 O at 1.95 Å
   O: 1 W at 1.95 Å, 1 La at 2.33 Å, 2 Sr at 3.03 Å, 2 Ba at 3.03 Å
B) P1, 153.3 Å³ per formula unit, relative energy 0.1 kcal/mol; a = 8.429 Å, b = 8.464 Å, c = 8.597 Å, α = 90.3 °, β = 90.9 °, γ = 90.0 °
   Ba: 10 to 12 O at 2.61–3.58 Å
   Sr: 6 to 10 O at 2.48–3.33 Å
   La: 6 O at 2.32–2.44 Å
   W: 6 O at 1.91–2.03 Å
   O: 1 W at 1.91–2.03 Å, 1 La at 2.32–2.44 Å, 1 to 3 Ba at 2.61–3.58 Å, 0 to 2 Sr at 2.48–3.33 Å
C) P-1, 153.1 Å³ per formula unit, relative energy 0.0 kcal/mol; a = 5.980 Å, b = 5.990 Å, c = 8.549 Å, α = 89.7 °, β = 89.3 °, γ = 89.9 °
   Ba: 11 O at 2.64–3.63 Å
   Sr: 8 O at 2.53–3.07 Å
   La: 6 O at 2.34–2.42 Å
   W: 6 O at 1.92–2.02 Å
   O: 1 W at 1.92–2.02 Å, 1 La at 2.34–2.42 Å, 1 to 2 Sr at 2.53–3.07 Å, 1 to 2 Ba at 2.64–3.63 Å

BaSrMg6 polymorphs (±5 kJ/mol)

A) Pm, 254.1 Å³ per formula unit, relative energy 25.3 kJ/mol
   Ba: 13 Mg at 3.38–4.17 Å, 3 Sr at 4.37–4.80 Å, 2 Ba at 4.99 Å
   Sr: 11 Mg at 3.37–4.13 Å, 3 Ba at 4.37–4.80 Å
   Mg: 7 Mg at 2.78–3.30 Å, 2 Sr at 3.37 Å, 1 Ba at 4.10 Å
   Mg: 7 Mg at 2.78–3.31 Å, 2 Ba at 3.38 Å, 1 Sr at 4.13 Å
   Mg: 5 Mg at 2.94–3.42 Å, 2 Ba at 3.60 Å, 2 Sr at 3.94 Å
   Mg: 8 Mg at 3.15–3.41 Å, 2 Sr at 3.82 Å, 2 Ba at 3.85 Å
   Mg: 5 Mg at 2.96–3.42 Å, 2 Sr at 3.56 Å, 4 Ba at 4.06–4.17 Å
   Mg: 8 Mg at 3.15–3.37 Å, 2 Sr at 3.80 Å, 2 Ba at 3.86 Å

B) Amm2, 251.4 Å³ per formula unit, relative energy 0.0 kJ/mol
   Ba: 12 Mg at 3.65–4.08 Å, 4 Sr at 4.51 Å, 2 Ba at 5.17 Å
   Sr: 12 Mg at 3.63–4.06 Å, 4 Ba at 4.51 Å
   Mg: 6 Mg at 3.05–3.26 Å, 2 Ba at 3.66 Å, 2 Sr at 3.69 Å
   Mg: 6 Mg at 3.05–3.24 Å, 2 Ba at 3.65 Å, 2 Sr at 3.78–4.06 Å
   Mg: 6 Mg at 3.05–3.24 Å, 2 Sr at 3.69 Å, 2 Ba at 3.70 Å
   Mg: 6 Mg at 3.05–3.26 Å, 2 Sr at 3.63 Å, 2 Ba at 3.77–4.08 Å

BaSrMgFe4O8 polymorphs (±10 kJ/mol)

a) Cm, 214.1 Å³ per formula unit, energy above the lowest 79.7 kJ/mol; a = 5.523 Å, b = 9.669 Å, c = 8.029 Å, β = 92.8 °
   Ba: 10 O at 2.51–3.31 Å
   Sr: 6 O at 2.49–2.64 Å
   Mg: 5 O at 1.95–2.12 Å
   Fe: 4 O at 1.84–2.20 Å
   O: 2 Fe at 1.84–2.20 Å, 0 to 1 Mg at 1.95–2.12 Å, 0 to 1 Sr at 2.49–2.64 Å, 0 to 3 Ba at 2.51–3.31 Å

b) P312, 213.5 Å³ per formula unit, energy above the lowest 133.5 kJ/mol; a = 5.415 Å, c = 8.409 Å
   Ba: 12 O at 3.13–3.37 Å
   Sr: 6 O at 2.46 Å
   Mg: 6 O at 2.19 Å
   Fe: 4 O at 1.77–1.99 Å
   O: 2 Fe at 1.77–1.99 Å, 0 to 1 Mg at 2.19 Å, 0 to 1 Sr at 2.46 Å, 1 to 3 Ba at 3.13–3.37 Å

c) P31m, 277.4 Å³ per formula unit, energy above the lowest 167.4 kJ/mol; a = 5.399 Å, c = 10.987 Å
   Ba: 12 O at 2.97–3.12 Å
   Sr: 3 O at 2.35 Å
   Mg: 3 O at 1.96 Å
   Fe: 4 O at 1.84–1.91 Å
   O: 2 Fe at 1.84–1.91 Å, 0 to 1 Mg at 1.96 Å, 1 to 3 Ba at 2.97–3.12 Å, 0 to 1 Sr at 2.35 Å

d) P1, 219.1 Å³ per formula unit, energy above the lowest 0.0 kJ/mol; a = 5.391 Å, b = 5.575 Å, c = 8.312 Å, α = 98.6 °, β = 92.1 °, γ = 116.7 °
   Ba: 8 O at 2.63–3.54 Å
   Sr: 7 O at 2.38–3.32 Å
   Mg: 4 O at 1.92–2.02 Å
   Fe: 4 O at 1.81–2.14 Å
   O: 2 Fe at 1.81–2.14 Å, 0 to 1 Mg at 1.92–2.02 Å, 0 to 2 Sr at 2.38–3.32 Å, 0 to 2 Ba at 2.63–3.54 Å

BaSrNdMnO6 polymorphs (±6 kJ/mol)

A) F-43m, 136.1 Å³ per formula unit, relative energy 3.3 kJ/mol
   Ba: 12 O at 2.89 Å
   Sr: 12 O at 2.89 Å
   Nd: 6 O at 2.18 Å
   Mn: 6 O at 1.90 Å
   O: 1 Mn at 1.90 Å, 1 Nd at 2.18 Å, 2 Sr at 2.89 Å, 2 Ba at 2.89 Å

B) P-1, 135.7 Å³ per formula unit, relative energy 0.1 kJ/mol
   Ba: 12 O at 2.77–3.07 Å
   Sr: 12 O at 2.69–3.10 Å
   Nd: 6 O at 2.18 Å
   Mn: 6 O at 1.90 Å
   O: 1 Mn at 1.90 Å, 1 Nd at 2.18 Å, 2 Sr at 2.69–3.10 Å, 2 Ba at 2.77–3.07 Å

C) P222, 135.8 Å³ per formula unit, relative energy 0.0 kJ/mol
   Ba: 12 O at 2.78–3.07 Å
   Sr: 12 O at 2.70–3.07 Å
   Nd: 6 O at 2.17–2.20 Å
   Mn: 6 O at 1.90–1.92 Å
   O: 1 Mn at 1.90–1.92 Å, 1 Nd at 2.17–2.20 Å, 1 to 3 Ba at 2.78–3.07 Å, 1 to 3 Sr at 2.70–3.07 Å